Crystal structures (computed, machine-learned potential, ±1.5 kcal/mol per atom)

Sr2MgZrVO6
Space group P1 (No. 1), 11 atoms in the conventional cell
Cell: a = 5.635 Å, b = 5.694 Å, c = 6.414 Å, α = 91.12 °, β = 114.72 °, γ = 119.64 °
Sr ×1 at 0.5243 0.1871 0.7286; neighbours 9 O at 2.49–3.26 Å
Sr ×1 at 0.3952 0.6290 0.0419; neighbours 7 O at 2.33–3.12 Å
Mg ×1 at 0.7862 0.8161 0.6031; neighbours 5 O at 1.95–2.17 Å
Zr ×1 at 0.9747 0.4617 0.4366; neighbours 5 O at 1.97–2.14 Å
V ×1 at 0.1232 0.0300 0.1496; neighbours 4 O at 1.91–2.16 Å
O ×1 at 0.4422 0.7134 0.6721; neighbours 1 Mg at 1.98 Å, 1 Zr at 2.03 Å, 3 Sr at 2.49–3.26 Å
O ×1 at 0.5442 0.3901 0.3857; neighbours 1 V at 2.05 Å, 1 Zr at 2.12 Å, 1 Mg at 2.17 Å, 2 Sr at 2.52–2.67 Å
O ×1 at 0.9558 0.2261 0.6692; neighbours 1 Mg at 1.99 Å, 1 Zr at 2.03 Å, 3 Sr at 2.51–3.19 Å
O ×1 at 0.9843 0.8346 0.3787; neighbours 1 V at 2.04 Å, 1 Mg at 2.14 Å, 1 Zr at 2.14 Å, 2 Sr at 2.53–2.67 Å
O ×1 at 0.9101 0.2586 0.1461; neighbours 1 Zr at 1.97 Å, 1 V at 2.16 Å, 3 Sr at 2.51–3.12 Å
O ×1 at 0.0980 0.8222 0.8954; neighbours 1 V at 1.91 Å, 1 Mg at 1.95 Å, 3 Sr at 2.33–3.17 Å
Volume 155.7 Å³ per formula unit, formation energy −740 kcal/mol

Ba3Pa
Space group I4/mmm (No. 139), 8 atoms in the conventional cell
Cell: a = 5.762 Å, c = 11.376 Å
Ba ×4 at 0.0000 0.5000 0.2500; neighbours 4 Pa at 4.05 Å, 8 Ba at 4.05–4.07 Å
Ba ×2 at 0.5000 0.5000 0.0000; neighbours 8 Ba at 4.05 Å, 4 Pa at 4.07 Å
Pa ×2 at 0.0000 0.0000 0.0000; neighbours 12 Ba at 4.05–4.07 Å
Volume 188.8 Å³ per formula unit, formation energy 62 kcal/mol
Same arrangement of atoms: Ca3Zn, TbY3, La3Ho, Cr3Ni

Na3MnO3
Space group Cmce (No. 64), 168 atoms in the conventional cell
Cell: a = 11.145 Å, b = 11.822 Å, c = 16.610 Å
Na ×16 at 0.2102 0.1717 0.5700; neighbours 6 O at 2.34–2.84 Å
Na ×16 at 0.2145 0.0406 0.0878; neighbours 5 O at 2.27–2.47 Å
Na ×8 at 0.2500 0.9346 0.2500; neighbours 4 O at 2.24 Å
Na ×16 at 0.3329 0.1932 0.1923; neighbours 4 O at 2.28–2.38 Å
Na ×8 at 0.5000 0.5403 0.2236; neighbours 6 O at 2.33–2.63 Å
Na ×8 at 0.5000 0.8418 0.2252; neighbours 6 O at 2.41–2.61 Å
Mn ×8 at 0.5000 0.6846 0.0914; neighbours 4 O at 1.87–1.91 Å
Mn ×8 at 0.5000 0.5109 0.4141; neighbours 4 O at 1.84–1.93 Å
Mn ×8 at 0.5000 0.8550 0.4206; neighbours 4 O at 1.85–1.93 Å
O ×8 at 0.1167 0.0000 0.5000; neighbours 2 Mn at 1.93 Å, 4 Na at 2.43–2.56 Å
O ×16 at 0.1189 0.0107 0.3371; neighbours 1 Mn at 1.84 Å, 6 Na at 2.24–2.84 Å
O ×16 at 0.3768 0.1949 0.3323; neighbours 1 Mn at 1.87 Å, 6 Na at 2.37–2.47 Å
O ×16 at 0.3795 0.8758 0.3459; neighbours 1 Mn at 1.85 Å, 6 Na at 2.26–2.63 Å
O ×16 at 0.3862 0.3326 0.9934; neighbours 2 Mn at 1.91–1.93 Å, 3 Na at 2.31–2.43 Å
Volume 91.2 Å³ per formula unit, formation energy −284 kcal/mol